N4I polymorphs (calculated, ±3 kJ/mol)

1) P2_12_12_1, 67.9 Å³ per formula unit, energy above the lowest 861.7 kJ/mol
   I: 4 N at 2.04–2.48 Å
   N: 1 to 3 N at 1.29–1.36 Å, 1 I at 2.04–2.48 Å
2) P1, 132.6 Å³ per formula unit, energy above the lowest 0.0 kJ/mol
   I: 1 I at 2.67 Å
   N: 1 N at 1.10 Å

N5S4Cl polymorphs (±1.5 kcal/mol)

A) P2_1/c, 169.8 Å³ per formula unit, energy above the lowest 0.0 kcal/mol
   S: 2 to 3 N at 1.55–1.72 Å, 0 to 1 Cl at 2.23–2.25 Å
   N: 2 S at 1.55–1.72 Å
   Cl: 1 S at 2.23–2.25 Å

B) Pnma, 160.9 Å³ per formula unit, energy above the lowest 0.3 kcal/mol
   S: 2 to 3 N at 1.55–1.68 Å
   N: 2 S at 1.55–1.68 Å